# Relaxed crystal structure (calculated, ±0.05 eV per atom)

Zr3P
Space group P4_2/n (No. 86), 32 atoms in the conventional cell, origin choice 2
Cell: a = 10.775 Å, c = 5.332 Å
Zr ×8 at 0.2222 0.3875 0.4712
Zr ×8 at 0.9657 0.4294 0.7646
Zr ×8 at 0.3577 0.8345 0.7134
P ×8 at 0.7088 0.9559 0.0364
Volume 77.4 Å³ per formula unit, formation energy -3.80 eV per formula unit
Same arrangement of atoms: Y3Sb, Ta3Ge, Ti3P, Ti3As